## Relaxed crystal structures (calculated, ±0.7 kcal/mol per atom)

Li2CuPO4
Space group P2_1 (No. 4), 16 atoms in the conventional cell
Cell: a = 5.357 Å, b = 4.945 Å, c = 6.100 Å, β = 91.31 °
Li ×2 at 0.6695 0.0042 0.4972; neighbours 4 O at 1.92–1.98 Å
Li ×2 at 0.8469 0.5036 0.2513; neighbours 4 O at 1.94–2.05 Å
Cu ×2 at 0.3506 0.4947 0.9964; neighbours 4 O at 2.02–2.12 Å
P ×2 at 0.1663 0.0087 0.2597; neighbours 4 O at 1.54 Å
O ×2 at 0.3167 0.9017 0.4596; neighbours 1 P at 1.54 Å, 3 Li at 1.96–2.05 Å
O ×2 at 0.8974 0.9000 0.2664; neighbours 1 P at 1.54 Å, 2 Li at 1.95–1.98 Å, 1 Cu at 2.11 Å
O ×2 at 0.1664 0.3198 0.2620; neighbours 1 P at 1.54 Å, 2 Li at 1.92 Å, 1 Cu at 2.10 Å
O ×2 at 0.2845 0.9127 0.0437; neighbours 1 P at 1.55 Å, 1 Li at 1.97 Å, 2 Cu at 2.02–2.12 Å
Volume 80.8 Å³ per formula unit, formation energy -418 kcal/mol

LiCuP3O9
Space group P2_12_12_1 (No. 19), 56 atoms in the conventional cell
Cell: a = 8.198 Å, b = 8.306 Å, c = 9.013 Å
Li ×4 at 0.1587 0.1187 0.8865; neighbours 6 O at 1.98–2.37 Å
Cu ×4 at 0.1317 0.8560 0.6546; neighbours 6 O at 1.95–2.39 Å
P ×4 at 0.0311 0.3188 0.1871; neighbours 4 O at 1.47–1.60 Å
P ×4 at 0.1775 0.4824 0.6922; neighbours 4 O at 1.49–1.59 Å
P ×4 at 0.2044 0.8108 0.0684; neighbours 4 O at 1.47–1.60 Å
O ×4 at 0.0407 0.7671 0.1572; neighbours 2 P at 1.58–1.60 Å
O ×4 at 0.0842 0.6224 0.6336; neighbours 1 P at 1.49 Å, 1 Cu at 1.99 Å, 1 Li at 2.00 Å
O ×4 at 0.1013 0.8776 0.4095; neighbours 1 P at 1.47 Å, 1 Li at 1.98 Å, 1 Cu at 2.23 Å
O ×4 at 0.1055 0.3889 0.8175; neighbours 1 P at 1.49 Å, 1 Cu at 1.98 Å, 1 Li at 2.37 Å
O ×4 at 0.1364 0.1875 0.1255; neighbours 1 P at 1.50 Å, 1 Cu at 1.95 Å, 1 Li at 2.24 Å
O ×4 at 0.1470 0.4613 0.2427; neighbours 2 P at 1.58–1.60 Å
O ×4 at 0.1610 0.8669 0.9186; neighbours 1 P at 1.47 Å, 1 Li at 2.11 Å, 1 Cu at 2.39 Å
O ×4 at 0.1867 0.0881 0.6637; neighbours 1 P at 1.50 Å, 1 Cu at 1.98 Å, 1 Li at 2.04 Å
O ×4 at 0.2170 0.3652 0.5574; neighbours 2 P at 1.59 Å
Volume 153.4 Å³ per formula unit, formation energy -741 kcal/mol

Li3Cu3P2O8
Space group P1 (No. 1), 16 atoms in the conventional cell
Cell: a = 4.996 Å, b = 5.329 Å, c = 6.212 Å, α = 88.08 °, β = 88.76 °, γ = 88.93 °
Li ×1 at 0.5016 0.1569 0.9979; neighbours 4 O at 1.96–2.11 Å
Li ×1 at 0.9985 0.3305 0.2486; neighbours 4 O at 1.91–1.98 Å
Li ×1 at 0.5030 0.6730 0.2499; neighbours 4 O at 1.93–1.99 Å
Cu ×1 at 0.0070 0.7949 0.5143; neighbours 4 O at 2.01–2.27 Å
Cu ×1 at 0.5530 0.6524 0.7438; neighbours 4 O at 2.02–2.18 Å
Cu ×1 at 0.9886 0.3637 0.7381; neighbours 4 O at 2.05–2.24 Å
P ×1 at 0.0074 0.8391 0.0145; neighbours 4 O at 1.53–1.55 Å
P ×1 at 0.4915 0.1717 0.4869; neighbours 4 O at 1.54–1.55 Å
O ×1 at 0.1076 0.1092 0.0163; neighbours 1 P at 1.53 Å, 2 Li at 1.96–1.99 Å, 1 Cu at 2.24 Å
O ×1 at 0.6996 0.8354 0.0092; neighbours 1 P at 1.54 Å, 2 Li at 1.96 Å, 1 Cu at 2.10 Å
O ×1 at 0.1082 0.6848 0.2122; neighbours 1 P at 1.54 Å, 2 Li at 1.98 Å, 1 Cu at 2.04 Å
O ×1 at 0.6043 0.3204 0.2896; neighbours 1 P at 1.54 Å, 3 Li at 1.95–2.11 Å
O ×1 at 0.1842 0.1841 0.4878; neighbours 1 P at 1.54 Å, 1 Li at 1.91 Å, 2 Cu at 2.07–2.27 Å
O ×1 at 0.5883 0.8966 0.4760; neighbours 1 P at 1.54 Å, 1 Li at 1.93 Å, 2 Cu at 2.08–2.17 Å
O ×1 at 0.5873 0.2790 0.7008; neighbours 1 P at 1.55 Å, 1 Li at 1.98 Å, 2 Cu at 2.02–2.08 Å
O ×1 at 0.1273 0.7083 0.8143; neighbours 1 P at 1.55 Å, 3 Cu at 2.01–2.18 Å
Volume 165.3 Å³ per formula unit, formation energy -756 kcal/mol

LiCuPO4
Space group P6_5 (No. 170), 168 atoms in the conventional cell
Cell: a = 9.855 Å, c = 23.380 Å
Li ×6 at 0.9250 0.9434 0.5249; neighbours 3 O at 1.85 Å
Li ×6 at 0.6943 0.5033 0.0703; neighbours 4 O at 1.95–2.12 Å
Li ×6 at 0.4366 0.4142 0.4258; neighbours 5 O at 1.95–2.30 Å
Li ×6 at 0.4625 0.5067 0.7354; neighbours 4 O at 2.01–2.12 Å
Cu ×6 at 0.8952 0.7348 0.8600; neighbours 4 O at 1.91–1.97 Å
Cu ×6 at 0.9264 0.6445 0.1791; neighbours 4 O at 1.86–2.03 Å
Cu ×6 at 0.7399 0.5893 0.5399; neighbours 5 O at 1.92–2.14 Å
Cu ×6 at 0.7397 0.3400 0.9817; neighbours 5 O at 1.91–2.17 Å
P ×6 at 0.9393 0.7141 0.9833; neighbours 4 O at 1.53–1.55 Å
P ×6 at 0.7869 0.6813 0.6853; neighbours 4 O at 1.53–1.56 Å
P ×6 at 0.8457 0.5904 0.3093; neighbours 4 O at 1.52–1.54 Å
P ×6 at 0.7074 0.3077 0.1815; neighbours 4 O at 1.52–1.58 Å
O ×6 at 0.7967 0.7344 0.9732; neighbours 1 P at 1.53 Å, 1 Cu at 1.91 Å, 1 Li at 2.30 Å
O ×6 at 0.0633 0.8631 0.0150; neighbours 1 P at 1.55 Å, 1 Li at 1.87 Å, 1 Cu at 1.92 Å
O ×6 at 0.6802 0.7142 0.7233; neighbours 1 P at 1.53 Å, 1 Cu at 1.98 Å, 1 Li at 2.12 Å
O ×6 at 0.9423 0.8343 0.6748; neighbours 1 P at 1.54 Å, 1 Li at 1.85 Å, 1 Cu at 1.97 Å
O ×6 at 0.9605 0.7289 0.3470; neighbours 1 P at 1.54 Å, 1 Li at 1.86 Å, 1 Cu at 1.92 Å
O ×6 at 0.7064 0.6125 0.2934; neighbours 1 P at 1.54 Å, 1 Cu at 1.89 Å, 1 Li at 2.01 Å
O ×6 at 0.6966 0.6069 0.6286; neighbours 1 P at 1.56 Å, 2 Cu at 1.94–2.14 Å
O ×6 at 0.0034 0.7014 0.9245; neighbours 1 P at 1.54 Å, 1 Li at 1.95 Å, 1 Cu at 1.97 Å
O ×6 at 0.9277 0.5852 0.2547; neighbours 1 P at 1.52 Å, 1 Cu at 1.86 Å, 1 Li at 2.10 Å
O ×6 at 0.6985 0.5478 0.8709; neighbours 1 P at 1.53 Å, 1 Cu at 1.91 Å, 1 Li at 2.01 Å
O ×6 at 0.7617 0.4448 0.1402; neighbours 1 P at 1.52 Å, 1 Li at 1.96 Å, 1 Cu at 2.03 Å
O ×6 at 0.8948 0.5672 0.0193; neighbours 1 P at 1.54 Å, 2 Li at 2.01–2.12 Å, 1 Cu at 2.17 Å
O ×6 at 0.5697 0.4195 0.4909; neighbours 1 P at 1.53 Å, 1 Li at 1.99 Å, 1 Cu at 2.03 Å
O ×6 at 0.8094 0.5511 0.7111; neighbours 1 P at 1.53 Å, 1 Li at 1.95 Å, 1 Cu at 2.09 Å
O ×6 at 0.7892 0.4363 0.3423; neighbours 1 P at 1.54 Å, 1 Cu at 1.91 Å, 1 Li at 2.00 Å
O ×6 at 0.6151 0.3320 0.2320; neighbours 1 P at 1.58 Å, 2 Cu at 2.00–2.05 Å, 1 Li at 2.08 Å
Volume 81.9 Å³ per formula unit, formation energy -337 kcal/mol

LiCuPO4
Space group P2_1/c (No. 14), 84 atoms in the conventional cell
Cell: a = 8.628 Å, b = 7.626 Å, c = 16.915 Å, β = 119.66 °
Li ×4 at 0.7903 0.4350 0.5553; neighbours 5 O at 2.01–2.28 Å
Li ×4 at 0.0986 0.5225 0.8899; neighbours 4 O at 1.94–2.10 Å
Li ×4 at 0.4759 0.2630 0.2504; neighbours 3 O at 1.83 Å
Cu ×4 at 0.5853 0.7244 0.0886; neighbours 4 O at 1.87–2.03 Å
Cu ×4 at 0.1466 0.7328 0.7288; neighbours 4 O at 1.92–1.95 Å
Cu ×4 at 0.8484 0.7293 0.4470; neighbours 4 O at 1.88–2.01 Å
P ×4 at 0.5377 0.1421 0.0966; neighbours 4 O at 1.52–1.55 Å
P ×4 at 0.1055 0.3528 0.7153; neighbours 4 O at 1.53–1.55 Å
P ×4 at 0.7905 0.1346 0.4277; neighbours 4 O at 1.53–1.56 Å
O ×4 at 0.3542 0.0245 0.8893; neighbours 1 P at 1.52 Å, 1 Cu at 1.97 Å, 1 Li at 2.01 Å
O ×4 at 0.2021 0.3838 0.8192; neighbours 1 P at 1.55 Å, 1 Cu at 1.91 Å, 1 Li at 2.10 Å
O ×4 at 0.9005 0.2717 0.5034; neighbours 1 P at 1.56 Å, 1 Cu at 1.90 Å, 1 Li at 2.01 Å
O ×4 at 0.1257 0.8860 0.6336; neighbours 1 P at 1.54 Å, 1 Cu at 1.92 Å, 1 Li at 2.05 Å
O ×4 at 0.4227 0.7352 0.9641; neighbours 1 P at 1.55 Å, 1 Cu at 1.87 Å, 1 Li at 2.28 Å
O ×4 at 0.0254 0.5243 0.6627; neighbours 1 P at 1.54 Å, 1 Cu at 1.93 Å, 1 Li at 2.06 Å
O ×4 at 0.6001 0.2314 0.1887; neighbours 1 P at 1.53 Å, 1 Li at 1.84 Å, 1 Cu at 1.94 Å
O ×4 at 0.7642 0.7201 0.3128; neighbours 1 P at 1.53 Å, 1 Li at 1.83 Å, 1 Cu at 2.01 Å
O ×4 at 0.7989 0.9640 0.4777; neighbours 1 P at 1.53 Å, 1 Cu at 1.97 Å, 1 Li at 2.01 Å
O ×4 at 0.3369 0.1024 0.0516; neighbours 1 P at 1.54 Å, 1 Cu at 1.88 Å, 1 Li at 2.04 Å
O ×4 at 0.0507 0.7248 0.8115; neighbours 1 P at 1.54 Å, 1 Li at 1.94 Å, 1 Cu at 1.95 Å
O ×4 at 0.4024 0.6954 0.1297; neighbours 1 P at 1.53 Å, 1 Li at 1.84 Å, 1 Cu at 2.03 Å
Volume 80.6 Å³ per formula unit, formation energy -337 kcal/mol

LiCuPO4
Space group P2_1 (No. 4), 28 atoms in the conventional cell
Cell: a = 5.149 Å, b = 9.085 Å, c = 8.161 Å, β = 108.01 °
Li ×2 at 0.1602 0.3440 0.3458; neighbours 4 O at 1.89–2.06 Å
Li ×2 at 0.8739 0.7591 0.2040; neighbours 4 O at 1.89–2.16 Å
Cu ×2 at 0.4562 0.9504 0.3947; neighbours 4 O at 1.89–2.01 Å
Cu ×2 at 0.5735 0.1946 0.0933; neighbours 4 O at 1.88–2.01 Å
P ×2 at 0.7676 0.1737 0.4780; neighbours 4 O at 1.50–1.58 Å
P ×2 at 0.2602 0.9179 0.0273; neighbours 4 O at 1.53–1.55 Å
O ×2 at 0.5582 0.2991 0.4502; neighbours 1 P at 1.54 Å, 1 Cu at 1.89 Å, 1 Li at 2.00 Å
O ×2 at 0.0541 0.2325 0.5350; neighbours 1 P at 1.50 Å, 2 Li at 2.06 Å
O ×2 at 0.2849 0.5504 0.4064; neighbours 1 P at 1.54 Å, 1 Cu at 1.97 Å, 1 Li at 1.99 Å
O ×2 at 0.6808 0.0880 0.3010; neighbours 1 P at 1.58 Å, 2 Cu at 1.88–2.01 Å
O ×2 at 0.1692 0.8976 0.1892; neighbours 1 P at 1.54 Å, 1 Cu at 1.92 Å, 1 Li at 2.01 Å
O ×2 at 0.9054 0.3203 0.1235; neighbours 1 P at 1.54 Å, 1 Li at 1.89 Å, 1 Cu at 2.01 Å
O ×2 at 0.5507 0.8515 0.0681; neighbours 1 P at 1.55 Å, 1 Li at 1.89 Å, 1 Cu at 1.91 Å
O ×2 at 0.7442 0.5798 0.0237; neighbours 1 P at 1.53 Å, 1 Cu at 1.93 Å, 1 Li at 2.16 Å
Volume 90.8 Å³ per formula unit, formation energy -332 kcal/mol

Li5CuP2O8
Space group Pm (No. 6), 32 atoms in the conventional cell
Cell: a = 5.271 Å, b = 6.055 Å, c = 9.822 Å, β = 90.11 °
Li ×1 at 0.8456 0.5000 0.2569; neighbours 4 O at 1.96–2.01 Å
Li ×1 at 0.8456 0.5000 0.7511; neighbours 4 O at 1.97 Å
Li ×2 at 0.6775 0.7446 0.5052; neighbours 4 O at 1.92–1.97 Å
Li ×2 at 0.3233 0.7499 0.7527; neighbours 4 O at 1.95–1.97 Å
Li ×2 at 0.3312 0.7538 0.2584; neighbours 4 O at 1.92–1.98 Å
Li ×1 at 0.1507 0.0000 0.0041; neighbours 4 O at 1.90–2.04 Å
Li ×1 at 0.1680 0.0000 0.5050; neighbours 4 O at 1.92–2.00 Å
Cu ×2 at 0.6511 0.7627 0.9921; neighbours 4 O at 2.02–2.13 Å
P ×1 at 0.1641 0.5000 0.0054; neighbours 4 O at 1.53 Å
P ×1 at 0.1800 0.5000 0.5011; neighbours 4 O at 1.54 Å
P ×1 at 0.8294 0.0000 0.7395; neighbours 4 O at 1.53–1.55 Å
P ×1 at 0.8331 0.0000 0.2596; neighbours 4 O at 1.54 Å
O ×1 at 0.1848 0.5000 0.3446; neighbours 1 P at 1.54 Å, 3 Li at 1.92–1.98 Å
O ×1 at 0.9035 0.5000 0.5518; neighbours 1 P at 1.54 Å, 3 Li at 1.95–1.98 Å
O ×1 at 0.1722 0.5000 0.8485; neighbours 1 P at 1.54 Å, 3 Li at 1.95–1.97 Å
O ×1 at 0.8905 0.5000 0.0585; neighbours 1 P at 1.53 Å, 1 Li at 1.96 Å, 2 Cu at 2.13 Å
O ×2 at 0.3182 0.7077 0.5544; neighbours 1 P at 1.54 Å, 3 Li at 1.96–2.00 Å
O ×2 at 0.2952 0.7098 0.0605; neighbours 1 P at 1.54 Å, 2 Li at 1.97–1.99 Å, 1 Cu at 2.02 Å
O ×2 at 0.6857 0.7905 0.7858; neighbours 1 P at 1.55 Å, 2 Li at 1.95–1.98 Å, 1 Cu at 2.04 Å
O ×2 at 0.6916 0.7920 0.3088; neighbours 1 P at 1.54 Å, 3 Li at 1.95–2.01 Å
O ×1 at 0.8410 0.0000 0.1029; neighbours 1 P at 1.54 Å, 1 Li at 1.90 Å, 2 Cu at 2.06 Å
O ×1 at 0.1093 0.0000 0.3110; neighbours 1 P at 1.54 Å, 3 Li at 1.93–1.96 Å
O ×1 at 0.8342 0.0000 0.5838; neighbours 1 P at 1.53 Å, 3 Li at 1.92 Å
O ×1 at 0.1004 0.0000 0.7981; neighbours 1 P at 1.54 Å, 3 Li at 1.97–2.04 Å
Volume 156.7 Å³ per formula unit, formation energy -917 kcal/mol

Li3CuP2O8
Space group Pc (No. 7), 28 atoms in the conventional cell
Cell: a = 6.820 Å, b = 4.790 Å, c = 9.628 Å, β = 90.04 °
Li ×2 at 0.5016 0.4271 0.1560; neighbours 4 O at 1.92–1.97 Å
Li ×2 at 0.0025 0.5606 0.6527; neighbours 4 O at 1.90–1.98 Å
Li ×2 at 0.4932 0.9272 0.3362; neighbours 4 O at 1.92–2.09 Å
Cu ×2 at 0.9963 0.9411 0.3490; neighbours 4 O at 1.83–1.91 Å
P ×2 at 0.7426 0.9113 0.0937; neighbours 4 O at 1.50–1.59 Å
P ×2 at 0.2593 0.4354 0.4146; neighbours 4 O at 1.50–1.58 Å
O ×2 at 0.2371 0.8873 0.8842; neighbours 1 P at 1.58 Å, 1 Cu at 1.87 Å, 1 Li at 2.01 Å
O ×2 at 0.7553 0.3999 0.6113; neighbours 1 P at 1.50 Å, 2 Li at 1.90–1.97 Å
O ×2 at 0.5552 0.9652 0.6474; neighbours 1 P at 1.50 Å, 2 Li at 1.92–1.94 Å
O ×2 at 0.4450 0.5338 0.3465; neighbours 1 P at 1.50 Å, 2 Li at 1.92–1.94 Å
O ×2 at 0.9276 0.9529 0.6643; neighbours 1 P at 1.57 Å, 1 Cu at 1.91 Å, 1 Li at 1.95 Å
O ×2 at 0.2484 0.4934 0.5674; neighbours 1 P at 1.50 Å, 2 Li at 1.90–1.96 Å
O ×2 at 0.7610 0.0110 0.4342; neighbours 1 P at 1.59 Å, 1 Cu at 1.83 Å, 1 Li at 2.09 Å
O ×2 at 0.0731 0.4337 0.8420; neighbours 1 P at 1.58 Å, 1 Cu at 1.87 Å, 1 Li at 1.98 Å
Volume 157.3 Å³ per formula unit, formation energy -694 kcal/mol